# Crystal structures (calculated, ±0.03 eV per atom)

### MgFe6O6F6
Space group P1 (No. 1), 19 atoms in the conventional cell
Cell: a = 5.124 Å, b = 5.184 Å, c = 8.978 Å, α = 91.55 °, β = 100.98 °, γ = 100.83 °
Mg ×1 at 0.5414 0.0222 0.6607; neighbours 3 F at 1.97 Å, 3 O at 2.04–2.10 Å
Fe ×1 at 0.8410 0.1046 0.0283; neighbours 3 O at 1.82–1.88 Å, 1 F at 2.01 Å
Fe ×1 at 0.0331 0.7647 0.7462; neighbours 2 O at 1.96–1.97 Å, 4 F at 2.10–2.35 Å
Fe ×1 at 0.1384 0.9460 0.3090; neighbours 3 O at 1.80–1.90 Å, 1 F at 2.03 Å
Fe ×1 at 0.4517 0.4852 0.1616; neighbours 3 O at 1.92–1.97 Å, 3 F at 1.95–2.25 Å
Fe ×1 at 0.5151 0.5222 0.8410; neighbours 3 O at 1.96–2.12 Å, 3 F at 2.10–2.15 Å
Fe ×1 at 0.4437 0.5066 0.4894; neighbours 3 O at 1.87–1.92 Å, 3 F at 2.04–2.27 Å
O ×1 at 0.2980 0.1472 0.4809; neighbours 2 Fe at 1.80–1.87 Å, 1 Mg at 2.04 Å
O ×1 at 0.1946 0.1605 0.1452; neighbours 3 Fe at 1.88–1.92 Å
O ×1 at 0.2806 0.6484 0.3083; neighbours 3 Fe at 1.83–1.97 Å
O ×1 at 0.3108 0.6502 0.6530; neighbours 3 Fe at 1.92–2.01 Å, 1 Mg at 2.06 Å
O ×1 at 0.6792 0.3880 0.0315; neighbours 3 Fe at 1.82–1.96 Å
O ×1 at 0.7752 0.8945 0.8523; neighbours 3 Fe at 1.83–2.12 Å, 1 Mg at 2.10 Å
F ×1 at 0.3032 0.1286 0.7892; neighbours 1 Mg at 1.97 Å, 2 Fe at 2.10–2.12 Å
F ×1 at 0.2596 0.6356 0.9767; neighbours 3 Fe at 2.02–2.35 Å
F ×1 at 0.6896 0.4225 0.3486; neighbours 2 Fe at 1.95–2.04 Å
F ×1 at 0.7419 0.3911 0.6856; neighbours 1 Mg at 1.98 Å, 3 Fe at 2.15–2.27 Å
F ×1 at 0.7476 0.8726 0.1940; neighbours 3 Fe at 2.01–2.25 Å
F ×1 at 0.7554 0.8372 0.5485; neighbours 1 Mg at 1.97 Å, 2 Fe at 2.09–2.14 Å
Volume 229.5 Å³ per formula unit, formation energy -40.37 eV per formula unit

### MgFe4O4F4
Space group Pm (No. 6), 13 atoms in the conventional cell
Cell: a = 5.118 Å, b = 2.954 Å, c = 9.569 Å, β = 98.70 °
Mg ×1 at 0.5353 0.5000 0.5126; neighbours 2 F at 1.89–1.97 Å, 4 O at 2.04–2.17 Å
Fe ×1 at 0.0083 0.0000 0.9966; neighbours 3 O at 1.87–1.93 Å, 3 F at 2.05–2.17 Å
Fe ×1 at 0.0293 0.0000 0.4828; neighbours 2 O at 2.00–2.03 Å, 4 F at 2.10–2.12 Å
Fe ×1 at 0.5153 0.5000 0.2218; neighbours 4 O at 1.89–2.12 Å, 2 F at 2.01–2.27 Å
Fe ×1 at 0.3835 0.5000 0.7819; neighbours 3 O at 1.91–2.14 Å, 2 F at 2.10 Å
O ×1 at 0.1071 0.5000 0.8960; neighbours 3 Fe at 1.87–1.91 Å
O ×1 at 0.3250 0.0000 0.1346; neighbours 3 Fe at 1.89–1.93 Å
O ×1 at 0.3736 0.0000 0.6189; neighbours 3 Fe at 2.03–2.14 Å, 2 Mg at 2.04 Å
O ×1 at 0.6646 0.0000 0.3715; neighbours 3 Fe at 2.00–2.12 Å, 2 Mg at 2.17 Å
F ×1 at 0.2114 0.5000 0.3716; neighbours 1 Mg at 1.97 Å, 3 Fe at 2.12–2.27 Å
F ×1 at 0.6326 0.0000 0.8868; neighbours 3 Fe at 2.05–2.10 Å
F ×1 at 0.8266 0.5000 0.1171; neighbours 3 Fe at 2.01–2.17 Å
F ×1 at 0.8873 0.5000 0.6077; neighbours 1 Mg at 1.89 Å, 2 Fe at 2.10 Å
Volume 143.0 Å³ per formula unit, formation energy -28.17 eV per formula unit

### MgFe6O7F5
Space group P1 (No. 1), 19 atoms in the conventional cell
Cell: a = 5.084 Å, b = 5.103 Å, c = 8.678 Å, α = 87.65 °, β = 86.88 °, γ = 77.38 °
Mg ×1 at 0.4692 0.0503 0.6570; neighbours 3 O at 1.93–2.14 Å, 3 F at 1.95–2.19 Å
Fe ×1 at 0.0260 0.0334 0.0233; neighbours 3 O at 1.87–1.94 Å, 2 F at 1.98–2.04 Å
Fe ×1 at 0.0300 0.9605 0.3481; neighbours 3 O at 1.88–2.03 Å, 3 F at 1.94–2.06 Å
Fe ×1 at 0.9849 0.9697 0.6711; neighbours 3 O at 1.93–2.04 Å, 3 F at 2.06–2.21 Å
Fe ×1 at 0.4047 0.4282 0.1649; neighbours 4 O at 1.87–1.97 Å, 1 F at 2.26 Å
Fe ×1 at 0.5336 0.5320 0.8475; neighbours 4 O at 1.90–2.00 Å, 1 F at 1.97 Å
Fe ×1 at 0.5797 0.5688 0.4967; neighbours 4 O at 1.88–2.00 Å, 1 F at 1.98 Å
O ×1 at 0.7824 0.8337 0.5062; neighbours 3 Fe at 1.88–2.04 Å, 1 Mg at 2.14 Å
O ×1 at 0.2647 0.6831 0.9996; neighbours 3 Fe at 1.91–1.95 Å
O ×1 at 0.3184 0.6597 0.3402; neighbours 3 Fe at 1.88–1.94 Å
O ×1 at 0.3281 0.7164 0.6694; neighbours 3 Fe at 1.93–2.00 Å, 1 Mg at 1.98 Å
O ×1 at 0.6953 0.2989 0.0081; neighbours 3 Fe at 1.90–1.97 Å
O ×1 at 0.6957 0.3056 0.6693; neighbours 1 Mg at 1.93 Å, 3 Fe at 2.00 Å
O ×1 at 0.1946 0.1684 0.1791; neighbours 3 Fe at 1.87–2.03 Å
F ×1 at 0.8388 0.8460 0.1840; neighbours 2 Fe at 1.94–1.98 Å
F ×1 at 0.7324 0.8238 0.8306; neighbours 2 Fe at 1.97–2.06 Å, 1 Mg at 2.19 Å
F ×1 at 0.7237 0.2968 0.3398; neighbours 3 Fe at 1.98–2.26 Å
F ×1 at 0.1971 0.1733 0.8280; neighbours 1 Mg at 2.00 Å, 2 Fe at 2.04–2.21 Å
F ×1 at 0.2007 0.1652 0.5015; neighbours 1 Mg at 1.95 Å, 2 Fe at 2.06–2.13 Å
Volume 219.2 Å³ per formula unit, formation energy -38.82 eV per formula unit

### MgFe12O12F12
Space group Pm (No. 6), 37 atoms in the conventional cell
Cell: a = 9.506 Å, b = 3.018 Å, c = 14.026 Å, β = 91.21 °
Mg ×1 at 0.0190 0.5000 0.1726; neighbours 1 F at 1.87 Å, 5 O at 1.96–2.10 Å
Fe ×1 at 0.9880 0.5000 0.9865; neighbours 5 O at 1.88–2.23 Å, 1 F at 2.03 Å
Fe ×1 at 0.9657 0.5000 0.3572; neighbours 3 O at 1.84–2.11 Å, 2 F at 2.06 Å
Fe ×1 at 0.9956 0.5000 0.6683; neighbours 6 F at 2.04 Å
Fe ×1 at 0.7596 0.0000 0.1611; neighbours 3 O at 1.94–2.05 Å, 3 F at 1.98–2.06 Å
Fe ×1 at 0.7334 0.0000 0.4964; neighbours 3 O at 1.89 Å, 3 F at 2.06–2.08 Å
Fe ×1 at 0.7418 0.0000 0.8461; neighbours 3 O at 1.89–1.93 Å, 3 F at 2.10 Å
Fe ×1 at 0.4947 0.5000 0.3489; neighbours 3 O at 1.89 Å, 3 F at 2.08–2.27 Å
Fe ×1 at 0.4967 0.5000 0.9835; neighbours 4 O at 1.89–1.96 Å, 2 F at 2.14 Å
Fe ×1 at 0.4727 0.5000 0.6658; neighbours 3 O at 1.88–1.90 Å, 3 F at 2.07–2.11 Å
Fe ×1 at 0.2847 0.0000 0.1407; neighbours 3 O at 1.85–1.99 Å, 3 F at 2.08–2.17 Å
Fe ×1 at 0.2679 0.0000 0.4963; neighbours 3 O at 1.88–1.90 Å, 3 F at 2.04–2.15 Å
Fe ×1 at 0.2714 0.0000 0.8297; neighbours 3 O at 1.87–1.89 Å, 3 F at 2.06–2.12 Å
O ×1 at 0.9274 0.0000 0.2550; neighbours 3 Fe at 2.05–2.11 Å, 2 Mg at 2.10 Å
O ×1 at 0.9102 0.0000 0.9249; neighbours 3 Fe at 1.88–1.93 Å
O ×1 at 0.8439 0.5000 0.0963; neighbours 3 Fe at 1.94–2.08 Å, 1 Mg at 1.96 Å
O ×1 at 0.8247 0.5000 0.4452; neighbours 3 Fe at 1.84–1.89 Å
O ×1 at 0.6554 0.5000 0.9003; neighbours 3 Fe at 1.89–1.93 Å
O ×1 at 0.5849 0.0000 0.4038; neighbours 3 Fe at 1.89 Å
O ×1 at 0.4061 0.0000 0.9287; neighbours 3 Fe at 1.87–1.89 Å
O ×1 at 0.3991 0.0000 0.5989; neighbours 3 Fe at 1.88–1.90 Å
O ×1 at 0.3678 0.5000 0.0907; neighbours 3 Fe at 1.85–1.96 Å
O ×1 at 0.3354 0.5000 0.4284; neighbours 3 Fe at 1.90 Å
O ×1 at 0.3413 0.5000 0.7644; neighbours 3 Fe at 1.88 Å
O ×1 at 0.0921 0.0000 0.0819; neighbours 3 Fe at 1.99–2.23 Å, 2 Mg at 2.10 Å
F ×1 at 0.8863 0.0000 0.6026; neighbours 3 Fe at 2.04–2.06 Å
F ×1 at 0.8367 0.5000 0.7641; neighbours 3 Fe at 2.04–2.11 Å
F ×1 at 0.6597 0.5000 0.2339; neighbours 3 Fe at 2.06–2.27 Å
F ×1 at 0.6430 0.5000 0.5766; neighbours 3 Fe at 2.07 Å
F ×1 at 0.6016 0.0000 0.0666; neighbours 3 Fe at 1.98–2.14 Å
F ×1 at 0.5935 0.0000 0.7333; neighbours 3 Fe at 2.10 Å
F ×1 at 0.4194 0.0000 0.2595; neighbours 3 Fe at 2.08 Å
F ×1 at 0.1963 0.5000 0.2334; neighbours 1 Mg at 1.87 Å, 2 Fe at 2.17 Å
F ×1 at 0.1580 0.5000 0.9018; neighbours 3 Fe at 2.03–2.12 Å
F ×1 at 0.1489 0.5000 0.5678; neighbours 3 Fe at 2.05–2.15 Å
F ×1 at 0.0893 0.0000 0.4131; neighbours 3 Fe at 2.04–2.06 Å
F ×1 at 0.0949 0.0000 0.7421; neighbours 3 Fe at 2.05 Å
Volume 402.2 Å³ per formula unit, formation energy -78.51 eV per formula unit

### MgFe10O16F4
Space group P1 (No. 1), 31 atoms in the conventional cell
Cell: a = 4.785 Å, b = 5.428 Å, c = 12.502 Å, α = 79.29 °, β = 89.89 °, γ = 89.47 °
Mg ×1 at 0.5085 0.7064 0.7043; neighbours 1 F at 1.88 Å, 5 O at 1.92–2.05 Å
Fe ×1 at 0.5250 0.4985 0.9969; neighbours 5 O at 1.88–2.31 Å, 1 F at 1.99 Å
Fe ×1 at 0.5170 0.8978 0.4049; neighbours 5 O at 1.95–2.05 Å, 1 F at 2.06 Å
Fe ×1 at 0.5136 0.6566 0.2107; neighbours 4 O at 1.87–2.14 Å, 2 F at 2.01–2.07 Å
Fe ×1 at 0.4705 0.1570 0.5884; neighbours 5 O at 1.84–2.22 Å, 1 F at 2.02 Å
Fe ×1 at 0.4667 0.2483 0.8151; neighbours 5 O at 1.81–1.93 Å, 1 F at 2.45 Å
Fe ×1 at 0.0195 0.4110 0.3884; neighbours 5 O at 1.91–2.02 Å, 1 F at 2.15 Å
Fe ×1 at 0.0060 0.8177 0.8104; neighbours 5 O at 1.85–2.13 Å, 1 F at 2.05 Å
Fe ×1 at 0.9764 0.2016 0.1977; neighbours 5 O at 1.82–1.92 Å, 1 F at 2.16 Å
Fe ×1 at 0.0192 0.6610 0.5835; neighbours 4 O at 1.82–2.23 Å, 2 F at 2.06–2.16 Å
Fe ×1 at 0.9728 0.9978 0.0089; neighbours 5 O at 1.81–1.98 Å, 1 F at 2.13 Å
O ×1 at 0.1802 0.4494 0.2466; neighbours 3 Fe at 1.86–1.96 Å
O ×1 at 0.1671 0.0606 0.8756; neighbours 3 Fe at 1.84–1.88 Å
O ×1 at 0.1739 0.8986 0.6619; neighbours 3 Fe at 1.91–2.09 Å, 1 Mg at 1.92 Å
O ×1 at 0.1541 0.2443 0.0621; neighbours 3 Fe at 1.83–2.31 Å
O ×1 at 0.1966 0.6728 0.4535; neighbours 3 Fe at 1.82–1.99 Å
O ×1 at 0.3159 0.1794 0.4519; neighbours 3 Fe at 1.84–1.98 Å
O ×1 at 0.3386 0.3954 0.6709; neighbours 3 Fe at 1.90–2.23 Å, 1 Mg at 1.99 Å
O ×1 at 0.3424 0.5581 0.8522; neighbours 3 Fe at 1.91–2.13 Å, 1 Mg at 2.04 Å
O ×1 at 0.6933 0.6279 0.3453; neighbours 3 Fe at 1.87–1.96 Å
O ×1 at 0.6595 0.0198 0.7510; neighbours 3 Fe at 1.84–2.22 Å, 1 Mg at 2.04 Å
O ×1 at 0.6760 0.4202 0.1383; neighbours 3 Fe at 1.87–1.92 Å
O ×1 at 0.6693 0.2206 0.9388; neighbours 3 Fe at 1.81–1.98 Å
O ×1 at 0.6729 0.8454 0.5538; neighbours 3 Fe at 1.93–2.06 Å, 1 Mg at 2.05 Å
O ×1 at 0.8181 0.9287 0.1431; neighbours 3 Fe at 1.81–2.14 Å
O ×1 at 0.8257 0.7330 0.9511; neighbours 3 Fe at 1.87–1.94 Å
O ×1 at 0.8230 0.1327 0.3328; neighbours 3 Fe at 1.82–2.05 Å
F ×1 at 0.3196 0.7578 0.0607; neighbours 3 Fe at 1.99–2.13 Å
F ×1 at 0.3200 0.9506 0.2558; neighbours 3 Fe at 2.01–2.16 Å
F ×1 at 0.8262 0.3500 0.5463; neighbours 3 Fe at 2.02–2.15 Å
F ×1 at 0.8463 0.5323 0.7437; neighbours 1 Mg at 1.88 Å, 3 Fe at 2.05–2.45 Å
Volume 319.0 Å³ per formula unit, formation energy -53.08 eV per formula unit

### MgFe6O6F6
Space group Pm (No. 6), 19 atoms in the conventional cell
Cell: a = 5.013 Å, b = 3.010 Å, c = 14.129 Å, β = 94.91 °
Mg ×1 at 0.0098 0.5000 0.1576; neighbours 3 F at 1.96–2.02 Å, 3 O at 1.99–2.16 Å
Fe ×1 at 0.0542 0.0000 0.9622; neighbours 2 O at 1.88 Å, 4 F at 2.00–2.11 Å
Fe ×1 at 0.9020 0.0000 0.3400; neighbours 4 O at 1.99–2.11 Å, 2 F at 2.09 Å
Fe ×1 at 0.9725 0.0000 0.6564; neighbours 3 O at 1.89–1.94 Å, 3 F at 2.06–2.14 Å
Fe ×1 at 0.4267 0.5000 0.3126; neighbours 5 O at 1.88–2.11 Å, 1 F at 2.19 Å
Fe ×1 at 0.4976 0.5000 0.5120; neighbours 3 O at 1.91–2.15 Å, 3 F at 2.07–2.24 Å
Fe ×1 at 0.5796 0.5000 0.8106; neighbours 3 O at 1.88–1.94 Å, 3 F at 2.09–2.16 Å
O ×1 at 0.7564 0.5000 0.2590; neighbours 3 Fe at 1.88–1.99 Å, 1 Mg at 1.99 Å
O ×1 at 0.8287 0.5000 0.5891; neighbours 3 Fe at 1.89–1.91 Å
O ×1 at 0.8698 0.5000 0.9105; neighbours 3 Fe at 1.88–1.94 Å
O ×1 at 0.7092 0.0000 0.7491; neighbours 3 Fe at 1.88–1.94 Å
O ×1 at 0.5705 0.0000 0.4089; neighbours 5 Fe at 2.00–2.15 Å
O ×1 at 0.2100 0.0000 0.2476; neighbours 3 Fe at 2.03–2.11 Å, 2 Mg at 2.16 Å
F ×1 at 0.8557 0.0000 0.0834; neighbours 2 Mg at 1.96 Å, 1 Fe at 2.05 Å
F ×1 at 0.2982 0.0000 0.5774; neighbours 3 Fe at 2.06 Å
F ×1 at 0.3737 0.0000 0.8865; neighbours 3 Fe at 2.00–2.16 Å
F ×1 at 0.2432 0.5000 0.0479; neighbours 1 Mg at 2.02 Å, 2 Fe at 2.11 Å
F ×1 at 0.1215 0.5000 0.4142; neighbours 4 Fe at 2.09–2.24 Å
F ×1 at 0.2069 0.5000 0.7322; neighbours 3 Fe at 2.09–2.14 Å
Volume 212.4 Å³ per formula unit, formation energy -41.06 eV per formula unit